# Relaxed crystal structures (computed, ±0.05 eV/atom)

### Mg14CSb
Space group P1 (No. 1), 16 atoms in the conventional cell
Cell: a = 6.253 Å, b = 6.305 Å, c = 10.367 Å, α = 90.01 °, β = 90.26 °, γ = 119.65 °
Mg ×1 at 0.6964 0.8832 0.8899; neighbours 1 C at 2.22 Å, 11 Mg at 3.04–3.24 Å
Mg ×1 at 0.6710 0.8580 0.3792; neighbours 9 Mg at 3.08–3.24 Å, 2 Sb at 3.09–3.22 Å
Mg ×1 at 0.6917 0.3810 0.8739; neighbours 12 Mg at 3.07–3.25 Å
Mg ×1 at 0.6845 0.3712 0.3794; neighbours 10 Mg at 3.10–3.23 Å, 2 Sb at 3.12 Å
Mg ×1 at 0.1884 0.8817 0.8907; neighbours 1 C at 2.22 Å, 11 Mg at 3.05–3.25 Å
Mg ×1 at 0.1800 0.8602 0.3820; neighbours 9 Mg at 3.08–3.23 Å, 2 Sb at 3.11–3.19 Å
Mg ×1 at 0.8509 0.2017 0.6271; neighbours 1 Sb at 3.12 Å, 11 Mg at 3.12–3.27 Å
Mg ×1 at 0.8648 0.2193 0.1331; neighbours 1 C at 2.17 Å, 9 Mg at 3.10–3.24 Å, 1 Sb at 3.10 Å
Mg ×1 at 0.3531 0.7075 0.6378; neighbours 11 Mg at 3.13–3.21 Å, 1 Sb at 3.23 Å
Mg ×1 at 0.1904 0.3773 0.8884; neighbours 1 C at 2.21 Å, 11 Mg at 3.10–3.27 Å
Mg ×1 at 0.3505 0.2022 0.6280; neighbours 1 Sb at 3.12 Å, 11 Mg at 3.12–3.26 Å
Mg ×1 at 0.3584 0.2151 0.1336; neighbours 1 C at 2.17 Å, 9 Mg at 3.10–3.25 Å, 1 Sb at 3.14 Å
Mg ×1 at 0.8516 0.7048 0.6326; neighbours 12 Mg at 3.07–3.24 Å
Mg ×1 at 0.8576 0.7161 0.1273; neighbours 1 C at 2.19 Å, 10 Mg at 3.04–3.23 Å
Sb ×1 at 0.1825 0.3679 0.3823; neighbours 11 Mg at 3.09–3.23 Å
C ×1 at 0.0283 0.0531 0.0148; neighbours 6 Mg at 2.17–2.22 Å
Volume 355.2 Å³ per formula unit, formation energy 0.048 eV/atom

### Mg14SiC
Space group P1 (No. 1), 16 atoms in the conventional cell
Cell: a = 6.079 Å, b = 6.102 Å, c = 10.869 Å, α = 77.00 °, β = 84.02 °, γ = 60.87 °
Mg ×1 at 0.1384 0.6771 0.8196; neighbours 9 Mg at 2.98–3.28 Å, 2 Si at 3.13 Å
Mg ×1 at 0.6396 0.3696 0.4153; neighbours 1 C at 2.20 Å, 10 Mg at 2.98–3.40 Å
Mg ×1 at 0.6305 0.6347 0.9004; neighbours 1 Si at 2.81 Å, 10 Mg at 3.08–3.32 Å
Mg ×1 at 0.6559 0.9135 0.3351; neighbours 1 C at 2.17 Å, 10 Mg at 3.05–3.31 Å
Mg ×1 at 0.1304 0.1295 0.9052; neighbours 1 Si at 2.82 Å, 10 Mg at 3.08–3.28 Å
Mg ×1 at 0.1472 0.4003 0.3495; neighbours 1 C at 2.18 Å, 10 Mg at 3.06–3.36 Å
Mg ×1 at 0.7589 0.8752 0.6143; neighbours 1 C at 2.16 Å, 10 Mg at 2.96–3.32 Å, 1 Si at 3.13 Å
Mg ×1 at 0.8814 0.8041 0.0766; neighbours 1 Si at 2.84 Å, 11 Mg at 3.06–3.36 Å
Mg ×1 at 0.2802 0.3480 0.6279; neighbours 1 C at 2.17 Å, 1 Si at 2.93 Å, 10 Mg at 2.96–3.24 Å
Mg ×1 at 0.3880 0.3013 0.0759; neighbours 1 Si at 2.80 Å, 11 Mg at 3.06–3.26 Å
Mg ×1 at 0.7794 0.3559 0.6726; neighbours 1 Si at 2.64 Å, 9 Mg at 2.98–3.40 Å
Mg ×1 at 0.8861 0.2742 0.1605; neighbours 11 Mg at 3.03–3.31 Å
Mg ×1 at 0.2648 0.8979 0.5387; neighbours 1 C at 2.19 Å, 10 Mg at 3.08–3.40 Å
Mg ×1 at 0.3646 0.7679 0.1736; neighbours 11 Mg at 3.03–3.30 Å
Si ×1 at 0.5986 0.1208 0.8544; neighbours 9 Mg at 2.64–3.14 Å
C ×1 at 0.4559 0.1297 0.4805; neighbours 6 Mg at 2.16–2.20 Å
Volume 343.2 Å³ per formula unit, formation energy 0.102 eV/atom

### Mg6SiC
Space group Pm (No. 6), 8 atoms in the conventional cell
Cell: a = 5.822 Å, b = 3.965 Å, c = 7.068 Å, β = 110.79 °
Mg ×1 at 0.9135 0.5000 0.1359; neighbours 2 C at 2.57 Å, 9 Mg at 2.80–3.47 Å, 1 Si at 2.86 Å
Mg ×1 at 0.4818 0.5000 0.2262; neighbours 2 C at 2.35 Å, 7 Mg at 2.80–3.14 Å
Mg ×1 at 0.3006 0.5000 0.5738; neighbours 1 Si at 2.89 Å, 8 Mg at 3.00–3.23 Å
Mg ×1 at 0.6659 0.0000 0.8301; neighbours 1 C at 2.24 Å, 2 Si at 2.66 Å, 7 Mg at 2.78–3.24 Å
Mg ×1 at 0.2310 0.0000 0.9094; neighbours 1 C at 2.33 Å, 2 Si at 2.73 Å, 9 Mg at 2.78–3.47 Å
Mg ×1 at 0.8695 0.0000 0.4588; neighbours 1 C at 2.20 Å, 2 Si at 2.71 Å, 8 Mg at 3.02–3.24 Å
Si ×1 at 0.9034 0.5000 0.7283; neighbours 8 Mg at 2.66–2.89 Å
C ×1 at 0.6344 0.0000 0.1375; neighbours 7 Mg at 2.20–2.57 Å
Volume 152.5 Å³ per formula unit, formation energy 0.161 eV/atom

### Mg6SnC
Space group Pmc2_1 (No. 26), 16 atoms in the conventional cell
Cell: a = 4.433 Å, b = 6.008 Å, c = 12.671 Å
Mg ×2 at 0.5000 0.0950 0.2081; neighbours 1 C at 2.18 Å, 2 Sn at 3.00 Å, 8 Mg at 3.07–3.29 Å
Mg ×2 at 0.0000 0.2896 0.0679; neighbours 2 C at 2.22 Å, 8 Mg at 3.06–3.16 Å
Mg ×2 at 0.0000 0.7754 0.2843; neighbours 2 Sn at 2.98–3.24 Å, 8 Mg at 2.99–3.50 Å
Mg ×2 at 0.5000 0.5280 0.4141; neighbours 1 C at 2.18 Å, 2 Sn at 2.89 Å, 8 Mg at 3.01–3.36 Å
Mg ×2 at 0.5000 0.0166 0.4652; neighbours 1 C at 2.18 Å, 9 Mg at 3.01–3.50 Å, 2 Sn at 3.02 Å
Mg ×2 at 0.5000 0.5946 0.1507; neighbours 1 C at 2.18 Å, 9 Mg at 2.99–3.36 Å
Sn ×2 at 0.0000 0.2529 0.3486; neighbours 8 Mg at 2.89–3.24 Å
C ×2 at 0.5000 0.2850 0.0613; neighbours 6 Mg at 2.18–2.22 Å
Volume 168.7 Å³ per formula unit, formation energy 0.057 eV/atom